Lowest-energy products of mixtures of solids, 0 K (calculated)

YF3 + EuF2: no products of lower energy found

Mg3N2 + HoN: no products of lower energy found

3 Np2Se5 + 10 Ce = Np + 10 CeSe + 5 NpSe
Formation energies (kcal/mol): Np2Se5 -227.06; Ce 0.00; Np 0.00; CeSe -100.04; NpSe -75.48.
ΔE = 1×(0.00) + 10×(-100.04) + 5×(-75.48) − 3×(-227.06) − 10×(0.00) ≈ -697 ± 30 kcal/mol

PtF4 + 4 RuF3 = Pt + 4 RuF4
Formation energies (kcal/mol): PtF4 -144.5; RuF3 -152.1; Pt 0.0; RuF4 -189.8.
ΔE = 1×(0.0) + 4×(-189.8) − 1×(-144.5) − 4×(-152.1) ≈ -6 ± 10 kcal/mol

---

Pr2S3 + WS2: no products of lower energy found
ZnTe + W: no products of lower energy found